Relaxed crystal structure (computed, from a machine-learned potential, ±4 kJ/mol per atom)

K2USi6O15
Space group C2/c (No. 15), 192 atoms in the conventional cell
Cell: a = 24.143 Å, b = 7.036 Å, c = 16.951 Å, β = 97.49 °
K ×8 at 0.8964 0.4487 0.2412
K ×8 at 0.6529 0.0418 0.0006
U ×8 at 0.8792 0.9674 0.1274
Si ×8 at 0.5791 0.4594 0.1613
Si ×8 at 0.9931 0.2445 0.0689
Si ×8 at 0.8206 0.9430 0.9210
Si ×8 at 0.9962 0.6543 0.1128
Si ×8 at 0.7546 0.6277 0.8189
Si ×8 at 0.7353 0.2212 0.8576
O ×8 at 0.6923 0.6856 0.8292
O ×8 at 0.7711 0.4179 0.8577
O ×8 at 0.5086 0.9281 0.1268
O ×8 at 0.7671 0.0827 0.9262
O ×8 at 0.8032 0.7630 0.8634
O ×8 at 0.9378 0.7133 0.1400
O ×8 at 0.5507 0.2496 0.1650
O ×8 at 0.6735 0.2611 0.8760
O ×8 at 0.8447 0.8648 0.0064
O ×8 at 0.7658 0.6133 0.7270
O ×8 at 0.9094 0.0550 0.2532
O ×8 at 0.8642 0.0727 0.8793
O ×8 at 0.5040 0.8014 0.9803
O ×8 at 0.9303 0.1816 0.0721
O ×8 at 0.5374 0.5827 0.0996
Volume 356.9 Å³ per formula unit, formation energy -7296 kJ/mol